# Crystal structures (calculated, ±1.2 kcal/mol per atom)

KAg3S2
Space group Fd-3m (No. 227), 96 atoms in the conventional cell, origin choice 2
Cell: a = 12.927 Å
K ×16 at 0.0000 0.5000 0.0000; neighbours 6 S at 3.15 Å
Ag ×48 at 0.1250 0.7886 0.6250; neighbours 2 S at 2.44 Å
S ×32 at 0.7436 0.0064 0.0064; neighbours 3 Ag at 2.44 Å, 3 K at 3.15 Å
Volume 135.0 Å³ per formula unit, formation energy -65 kcal/mol

---

KAg2SbS4
Space group I-42m (No. 121), 16 atoms in the conventional cell
Cell: a = 6.871 Å, c = 8.303 Å
K ×2 at 0.5000 0.5000 0.5000; neighbours 8 S at 3.21–3.44 Å
Ag ×4 at 0.5000 0.0000 0.7500; neighbours 4 S at 2.60 Å
Sb ×2 at 0.0000 0.0000 0.5000; neighbours 4 S at 2.33 Å
S ×8 at 0.8014 0.8014 0.3423; neighbours 1 Sb at 2.33 Å, 2 Ag at 2.60 Å, 2 K at 3.21–3.44 Å
Volume 196.0 Å³ per formula unit, formation energy -89 kcal/mol

---

K2AgSbS4
Space group Pnn2 (No. 34), 32 atoms in the conventional cell
Cell: a = 10.201 Å, b = 10.477 Å, c = 7.821 Å
K ×4 at 0.7547 0.7724 0.4444; neighbours 8 S at 3.24–3.85 Å
K ×2 at 0.0000 0.0000 0.7848; neighbours 6 S at 3.15–3.34 Å
K ×2 at 0.5000 0.0000 0.9454; neighbours 8 S at 3.16–3.32 Å
Ag ×2 at 0.5000 0.0000 0.4575; neighbours 4 S at 2.65 Å
Ag ×2 at 0.5000 0.5000 0.7461; neighbours 4 S at 2.48–2.71 Å
Sb ×4 at 0.7282 0.2252 0.4453; neighbours 4 S at 2.33–2.34 Å
S ×4 at 0.4239 0.2773 0.7896; neighbours 1 Sb at 2.34 Å, 1 Ag at 2.48 Å, 3 K at 3.24–3.50 Å
S ×4 at 0.7199 0.4218 0.5834; neighbours 1 Sb at 2.33 Å, 1 Ag at 2.71 Å, 4 K at 3.16–3.85 Å
S ×4 at 0.9536 0.7029 0.7644; neighbours 1 Sb at 2.34 Å, 1 Ag at 2.65 Å, 4 K at 3.15–3.39 Å
S ×4 at 0.2150 0.4475 0.1341; neighbours 1 Sb at 2.34 Å, 1 Ag at 2.65 Å, 4 K at 3.18–3.36 Å
Volume 209.0 Å³ per formula unit, formation energy -144 kcal/mol

---

K2Ag3Sb3S7
Space group Cmc2_1 (No. 36), 60 atoms in the conventional cell
Cell: a = 24.565 Å, b = 9.020 Å, c = 6.702 Å
K ×8 at 0.7069 0.6907 0.3149; neighbours 9 S at 3.19–3.54 Å
Ag ×4 at 0.0000 0.1826 0.6295; neighbours 4 S at 2.44–2.87 Å
Ag ×8 at 0.5904 0.4947 0.3679; neighbours 3 S at 2.46–2.55 Å
Sb ×8 at 0.6273 0.1116 0.3145; neighbours 3 S at 2.40–2.49 Å
Sb ×4 at 0.5000 0.8456 0.1702; neighbours 3 S at 2.42 Å
S ×4 at 0.5000 0.6159 0.9823; neighbours 1 Sb at 2.42 Å, 4 Ag at 2.44–2.87 Å
S ×8 at 0.6888 0.0079 0.5742; neighbours 2 Sb at 2.46–2.49 Å, 4 K at 3.19–3.52 Å
S ×8 at 0.6727 0.3472 0.3041; neighbours 1 Sb at 2.40 Å, 1 Ag at 2.46 Å, 4 K at 3.21–3.54 Å
S ×8 at 0.9243 0.2724 0.3825; neighbours 1 Sb at 2.43 Å, 2 Ag at 2.53–2.62 Å, 1 K at 3.34 Å
Volume 371.3 Å³ per formula unit, formation energy -190 kcal/mol

---

K3Ag3Ta2S8
Space group C2/c (No. 15), 64 atoms in the conventional cell
Cell: a = 24.360 Å, b = 5.943 Å, c = 13.536 Å, β = 118.53 °
K ×8 at 0.6969 0.8997 0.6124; neighbours 8 S at 3.20–3.85 Å
K ×4 at 0.5000 0.5000 0.0000; neighbours 8 S at 3.28–3.69 Å
Ta ×8 at 0.3707 0.1826 0.7177; neighbours 4 S at 2.26–2.32 Å
Ag ×4 at 0.5000 0.8361 0.2500; neighbours 4 S at 2.53–2.56 Å
Ag ×8 at 0.6299 0.6815 0.7982; neighbours 4 S at 2.52–2.59 Å
S ×8 at 0.4489 0.0406 0.3489; neighbours 1 Ta at 2.31 Å, 2 Ag at 2.53–2.59 Å, 3 K at 3.28–3.85 Å
S ×8 at 0.1596 0.0896 0.1820; neighbours 1 Ta at 2.27 Å, 1 Ag at 2.58 Å, 4 K at 3.27–3.51 Å
S ×8 at 0.2862 0.0243 0.1014; neighbours 1 Ta at 2.26 Å, 1 Ag at 2.54 Å, 3 K at 3.20–3.72 Å
S ×8 at 0.5965 0.6170 0.3912; neighbours 1 Ta at 2.32 Å, 2 Ag at 2.52–2.56 Å, 2 K at 3.28–3.39 Å
Volume 430.4 Å³ per formula unit, formation energy -368 kcal/mol

---

KAgTeS3
Space group P2_1/c (No. 14), 24 atoms in the conventional cell
Cell: a = 6.145 Å, b = 16.246 Å, c = 8.178 Å, β = 130.56 °
K ×4 at 0.2445 0.6029 0.2271; neighbours 7 S at 3.15–3.51 Å
Ag ×4 at 0.7158 0.7588 0.1986; neighbours 4 S at 2.54–2.66 Å
Te ×4 at 0.2391 0.9137 0.2196; neighbours 3 S at 2.34 Å
S ×4 at 0.2087 0.7850 0.0763; neighbours 1 Te at 2.34 Å, 2 Ag at 2.61–2.66 Å, 2 K at 3.16–3.51 Å
S ×4 at 0.6300 0.6081 0.0858; neighbours 1 Te at 2.35 Å, 1 Ag at 2.55 Å, 2 K at 3.15–3.24 Å
S ×4 at 0.1553 0.4083 0.2931; neighbours 1 Te at 2.36 Å, 1 Ag at 2.54 Å, 3 K at 3.20–3.31 Å
Volume 155.1 Å³ per formula unit, formation energy -67 kcal/mol

---

K2AgVS4
Space group Fddd (No. 70), 64 atoms in the conventional cell, origin choice 2
Cell: a = 5.764 Å, b = 12.789 Å, c = 21.908 Å
K ×16 at 0.6250 0.1250 0.4432; neighbours 8 S at 3.22–3.68 Å
V ×8 at 0.3750 0.8750 0.3750; neighbours 4 S at 2.17 Å
Ag ×8 at 0.3750 0.8750 0.8750; neighbours 4 S at 2.50 Å
S ×32 at 0.0784 0.2727 0.4335; neighbours 1 V at 2.17 Å, 1 Ag at 2.50 Å, 4 K at 3.22–3.68 Å
Volume 201.9 Å³ per formula unit, formation energy -190 kcal/mol

---

K2AgSb
Space group Cmcm (No. 63), 16 atoms in the conventional cell
Cell: a = 10.362 Å, b = 8.221 Å, c = 6.217 Å
K ×8 at 0.8283 0.3520 0.7500; neighbours 4 Sb at 3.54–3.65 Å, 7 K at 3.56–4.42 Å, 4 Ag at 3.74–3.93 Å
Ag ×4 at 0.5000 0.5000 0.5000; neighbours 2 Sb at 2.68 Å, 2 Ag at 3.11 Å, 8 K at 3.74–3.93 Å
Sb ×4 at 0.5000 0.2339 0.7500; neighbours 2 Ag at 2.68 Å, 8 K at 3.54–3.65 Å
Volume 132.4 Å³ per formula unit, formation energy -42 kcal/mol